## Average Zn voltages between lowest structures, 0 K (computed, from a machine-learned potential, ±0.12 V)

{"composition without Zn": "SrSnP2O8", "step": "SrSnP2O8 to SrZnSnP2O8", "Zn per unit of it": "0 to 1", "voltage against Zn metal (V)": "0.24"}
{"composition without Zn": "VO2", "step": "VO2 to ZnV2O4", "Zn per unit of it": "0 to 0.5", "voltage against Zn metal (V)": "0.94"}
{"composition without Zn": "VO3", "step": "VO3 to ZnV2O6", "Zn per unit of it": "0 to 0.5", "voltage against Zn metal (V)": "2.01"}

* * *

## Average Zn voltages between lowest structures, 0 K (±0.13 V)

composition without Zn  step              Zn per unit of it  voltage against Zn metal (V)
VP2O7                   VP2O7 to ZnVP2O7  0 to 1             0.90

* * *

| composition without Zn | step | Zn per unit of it | voltage against Zn metal (V) |
| --- | --- | --- | --- |
| V3O7 | V3O7 to ZnV3O7 | 0 to 1 | 1.01 |
| V3O8 | ZnV3O8 to Zn2V3O8 | 1 to 2 | 0.93 |
| V4O9 | V4O9 to ZnV4O9 | 0 to 1 | 0.86 |
| W3O8 | W3O8 to Zn2W3O8 | 0 to 2 | 0.46 |
| CoS2 | CoS2 to ZnCo2S4 | 0 to 0.5 | 0.80 |

* * *

composition without Zn  step                           Zn per unit of it  voltage against Zn metal (V)  ± (V)
MnS4                    ZnMnS4 to Zn3MnS4              1 to 3             1.08                          0.12
TiS2                    TiS2 to ZnTi2S4                0 to 0.5           0.58                          0.12
VS2                     VS2 to ZnV4S8                  0 to 0.25          1.01                          0.13
VS2                     ZnV4S8 to ZnV2S4               0.25 to 0.5        0.65                          0.13
Cr5GaSe10               ZnCr5GaSe10 to Zn5Cr20Ga4Se40  1 to 1.25          0.21                          0.3
MnSe2                   MnSe2 to ZnMnSe2               0 to 1             0.80                          0.12